Crystal structure (computed, ±0.6 kJ/mol per atom)

C
Space group Cm (No. 8), 142 atoms in the conventional cell
Cell: a = 23.772 Å, b = 14.590 Å, c = 3.587 Å, β = 96.83 °
C ×4; neighbours 3 C at 1.41 Å
C ×4; neighbours 3 C at 1.40 Å
C ×4; neighbours 3 C at 1.42–1.44 Å
C ×4; neighbours 3 C at 1.41 Å
C ×4; neighbours 3 C at 1.41 Å
C ×4; neighbours 3 C at 1.41 Å
C ×4; neighbours 3 C at 1.42 Å
C ×4; neighbours 3 C at 1.41 Å
C ×4; neighbours 3 C at 1.41 Å
C ×4; neighbours 3 C at 1.40 Å
C ×4; neighbours 3 C at 1.41–1.44 Å
C ×4; neighbours 3 C at 1.41 Å
C ×4; neighbours 3 C at 1.41–1.43 Å
C ×4; neighbours 3 C at 1.40–1.42 Å
C ×4; neighbours 3 C at 1.41–1.45 Å
C ×4; neighbours 3 C at 1.40–1.43 Å
C ×4; neighbours 3 C at 1.40–1.41 Å
C ×4; neighbours 3 C at 1.42–1.47 Å
C ×4; neighbours 3 C at 1.40–1.41 Å
C ×4; neighbours 3 C at 1.35–1.41 Å
C ×4; neighbours 3 C at 1.44–1.50 Å
C ×4; neighbours 3 C at 1.41 Å
C ×2; neighbours 3 C at 1.41 Å
C ×4; neighbours 3 C at 1.40–1.43 Å
C ×2; neighbours 3 C at 1.40 Å
C ×4; neighbours 2 C at 1.41–1.50 Å
C ×2; neighbours 2 C at 1.35 Å
C ×2; neighbours 3 C at 1.41–1.44 Å
C ×4; neighbours 3 C at 1.40–1.42 Å
C ×2; neighbours 3 C at 1.41 Å
C ×4; neighbours 3 C at 1.41–1.42 Å
C ×4; neighbours 3 C at 1.42 Å
C ×2; neighbours 3 C at 1.41 Å
C ×2; neighbours 3 C at 1.42 Å
C ×2; neighbours 3 C at 1.38–1.40 Å
C ×4; neighbours 3 C at 1.41–1.44 Å
C ×2; neighbours 3 C at 1.38 Å
C ×4; neighbours 3 C at 1.41–1.44 Å
C ×4; neighbours 3 C at 1.41 Å
C ×2; neighbours 3 C at 1.42 Å
C ×2; neighbours 3 C at 1.41 Å
Volume 8.7 Å³ per formula unit, formation energy 11 kJ/mol


Crystal structures (±0.15 kcal/mol per atom)

C
Space group P2_12_12_1 (No. 19), 80 atoms in the conventional cell
Cell: a = 7.602 Å, b = 7.968 Å, c = 12.202 Å
C ×4 at 0.8643 0.3349 0.9142; neighbours 3 C at 1.41–1.45 Å
C ×4 at 0.8108 0.1797 0.8687; neighbours 3 C at 1.41 Å
C ×4 at 0.7199 0.0041 0.7226; neighbours 3 C at 1.43–1.47 Å
C ×4 at 0.6648 0.9228 0.6197; neighbours 3 C at 1.46–1.52 Å
C ×4 at 0.6771 0.2553 0.2921; neighbours 3 C at 1.36–1.41 Å
C ×4 at 0.5938 0.3660 0.3654; neighbours 3 C at 1.33–1.41 Å
C ×4 at 0.5275 0.3346 0.4643; neighbours 3 C at 1.33–1.46 Å
C ×4 at 0.5421 0.4632 0.5468; neighbours 3 C at 1.41–1.46 Å
C ×4 at 0.7561 0.4770 0.7435; neighbours 3 C at 1.39–1.47 Å
C ×4 at 0.8571 0.4700 0.8400; neighbours 3 C at 1.39 Å
C ×4 at 0.7345 0.1749 0.7617; neighbours 3 C at 1.40–1.45 Å
C ×4 at 0.6172 0.0308 0.5209; neighbours 3 C at 1.41–1.52 Å
C ×4 at 0.5752 0.3227 0.6208; neighbours 3 C at 1.37–1.46 Å
C ×4 at 0.6848 0.3248 0.7099; neighbours 3 C at 1.37–1.40 Å
C ×4 at 0.8376 0.2601 0.1178; neighbours 3 C at 1.43–1.49 Å
C ×4 at 0.7625 0.3468 0.2087; neighbours 3 C at 1.41–1.47 Å
C ×4 at 0.9011 0.3712 0.0282; neighbours 3 C at 1.41–1.49 Å
C ×4 at 0.6994 0.0883 0.3101; neighbours 3 C at 1.36–1.49 Å
C ×4 at 0.6560 0.9846 0.4082; neighbours 3 C at 1.42–1.49 Å
C ×4 at 0.5537 0.1950 0.5397; neighbours 3 C at 1.41–1.46 Å
Volume 9.2 Å³ per formula unit, formation energy 9 kcal/mol

C
Space group Pm-3m (No. 221), 20 atoms in the conventional cell
Cell: a = 5.200 Å
C ×12 at 0.5000 0.1509 0.8491; neighbours 4 C at 1.48–1.57 Å
C ×8 at 0.2608 0.2608 0.7392; neighbours 3 C at 1.48 Å
Volume 7.0 Å³ per formula unit, formation energy 18 kcal/mol